# Average voltages against Li, lowest structures at 0 K (calculated, ±0.13 V)

composition without Li	step	Li per unit of it	voltage against Li metal (V)
Cu2PO4	Cu2PO4 to LiCu2PO4	0 to 1	2.98
Cu3La8O16	Cu3La8O16 to LiCu3La8O16	0 to 1	4.05
Cu3P2O8	Cu3P2O8 to Li3Cu3P2O8	0 to 3	3.11

* * *

# Average voltages against Li, lowest structures at 0 K (±0.15 V)

{"composition without Li": "FeHP2O7", "step": "FeHP2O7 to LiFeHP2O7", "Li per unit of it": "0 to 1", "voltage against Li metal (V)": "3.10"}
{"composition without Li": "FeHP2O8", "step": "Li2FeHP2O8 to Li3FeHP2O8", "Li per unit of it": "2 to 3", "voltage against Li metal (V)": "2.68"}